# Relaxed crystal structures (computed, ±1.2 kcal/mol per atom)

### Sr10Cu5Mo4WO30
Space group C2/m (No. 12), 100 atoms in the conventional cell
Cell: a = 7.613 Å, b = 8.397 Å, c = 19.410 Å, β = 101.31 °
Sr ×8 at 0.4001 0.7502 0.3002; neighbours 12 O at 2.61–3.08 Å
Sr ×4 at 0.5000 0.2500 0.5000; neighbours 12 O at 2.61–3.08 Å
Sr ×8 at 0.3003 0.2499 0.1006; neighbours 12 O at 2.61–3.09 Å
Cu ×4 at 0.1001 0.0000 0.2002; neighbours 6 O at 1.96–2.29 Å
Cu ×4 at 0.7000 0.0000 0.4001; neighbours 6 O at 1.96–2.29 Å
Cu ×2 at 0.5000 0.0000 0.0000; neighbours 6 O at 1.96–2.29 Å
Mo ×4 at 0.3998 0.0000 0.7998; neighbours 6 O at 1.90 Å
Mo ×4 at 0.8000 0.0000 0.5999; neighbours 6 O at 1.90 Å
W ×2 at 0.5000 0.5000 0.0000; neighbours 6 O at 1.91 Å
O ×8 at 0.6001 0.2271 0.2003; neighbours 1 Mo at 1.91 Å, 1 Cu at 2.29 Å, 4 Sr at 2.69 Å
O ×8 at 0.7001 0.7271 0.4001; neighbours 1 Mo at 1.91 Å, 1 Cu at 2.29 Å, 4 Sr at 2.70 Å
O ×4 at 0.5000 0.7275 0.0000; neighbours 1 W at 1.91 Å, 1 Cu at 2.29 Å, 4 Sr at 2.71 Å
O ×4 at 0.4037 0.0000 0.8981; neighbours 1 Mo at 1.90 Å, 1 Cu at 1.97 Å, 4 Sr at 2.62–3.08 Å
O ×4 at 0.8037 0.0000 0.6983; neighbours 1 Mo at 1.91 Å, 1 Cu at 1.96 Å, 4 Sr at 2.61–3.08 Å
O ×4 at 0.2037 0.0000 0.4985; neighbours 1 Mo at 1.90 Å, 1 Cu at 1.96 Å, 4 Sr at 2.61–3.08 Å
O ×4 at 0.6039 0.0000 0.2987; neighbours 1 Mo at 1.91 Å, 1 Cu at 1.96 Å, 4 Sr at 2.61–3.08 Å
O ×4 at 0.0035 0.0000 0.0987; neighbours 1 W at 1.91 Å, 1 Cu at 1.96 Å, 4 Sr at 2.61–3.08 Å
O ×4 at 0.3450 0.0000 0.1821; neighbours 1 Mo at 1.91 Å, 1 Cu at 1.96 Å, 4 Sr at 2.61–3.07 Å
O ×4 at 0.7443 0.0000 0.9816; neighbours 1 W at 1.91 Å, 1 Cu at 1.96 Å, 4 Sr at 2.62–3.09 Å
O ×4 at 0.1446 0.0000 0.7816; neighbours 1 Mo at 1.90 Å, 1 Cu at 1.96 Å, 4 Sr at 2.61–3.07 Å
O ×4 at 0.5448 0.0000 0.5817; neighbours 1 Mo at 1.91 Å, 1 Cu at 1.96 Å, 4 Sr at 2.61–3.07 Å
O ×4 at 0.9449 0.0000 0.3819; neighbours 1 Mo at 1.90 Å, 1 Cu at 1.96 Å, 4 Sr at 2.61–3.08 Å
Volume 608.4 Å³ per formula unit, formation energy -2803 kcal/mol

### DyTmHg2
Space group Fm-3m (No. 225), 16 atoms in the conventional cell
Cell: a = 7.274 Å
Dy ×4 at 0.0000 0.0000 0.0000; neighbours 8 Hg at 3.15 Å, 6 Tm at 3.64 Å
Tm ×4 at 0.0000 0.0000 0.5000; neighbours 8 Hg at 3.15 Å, 6 Dy at 3.64 Å
Hg ×8 at 0.2500 0.2500 0.7500; neighbours 4 Tm at 3.15 Å, 4 Dy at 3.15 Å
Volume 96.2 Å³ per formula unit, formation energy -60 kcal/mol

### CdHg2Te4
Space group P-4m2 (No. 115), 7 atoms in the conventional cell
Cell: a = 4.254 Å, c = 11.076 Å
Cd ×1 at 0.5000 0.5000 0.5000; neighbours 4 Te at 2.88 Å, 4 Hg at 3.39 Å
Hg ×2 at 0.5000 0.0000 0.2622; neighbours 4 Te at 3.09 Å, 2 Cd at 3.39 Å
Te ×2 at 0.5000 0.0000 0.6758; neighbours 2 Cd at 2.88 Å, 4 Hg at 3.09 Å
Te ×1 at 0.5000 0.5000 0.0000; neighbours 4 Te at 3.01 Å
Te ×1 at 0.0000 0.0000 0.0000; neighbours 4 Te at 3.01 Å
Volume 200.5 Å³ per formula unit, formation energy -2 kcal/mol

### Mg2Sm3TiS8
Space group R-3m (No. 166), 42 atoms in the conventional cell
Cell: a = 7.852 Å, c = 18.829 Å
Sm ×9 at 0.3333 0.1667 0.6667; neighbours 6 S at 2.73–2.77 Å
Mg ×6 at 0.6667 0.3333 0.4580; neighbours 4 S at 2.42–2.50 Å
Ti ×3 at 0.6667 0.3333 0.8333; neighbours 6 S at 2.57 Å
S ×18 at 0.3119 0.1559 0.4229; neighbours 1 Mg at 2.50 Å, 1 Ti at 2.57 Å, 2 Sm at 2.77 Å
S ×6 at 0.0000 0.0000 0.7471; neighbours 1 Mg at 2.42 Å, 3 Sm at 2.73 Å
Volume 335.1 Å³ per formula unit, formation energy -627 kcal/mol

### H7B5S
Space group P2_1/c (No. 14), 104 atoms in the conventional cell
Cell: a = 7.299 Å, b = 11.512 Å, c = 13.858 Å, β = 120.46 °
B ×4 at 0.4828 0.8643 0.2237; neighbours 5 B at 1.76–1.78 Å, 1 S at 1.86 Å
B ×4 at 0.2740 0.8495 0.2527; neighbours 5 B at 1.72–1.80 Å, 1 S at 1.86 Å
B ×4 at 0.5170 0.9170 0.3527; neighbours 1 H at 1.18 Å, 5 B at 1.74–1.78 Å
B ×4 at 0.7402 0.8707 0.3439; neighbours 1 H at 1.18 Å, 5 B at 1.72–1.80 Å
B ×4 at 0.3512 0.7302 0.1965; neighbours 2 H at 1.18–1.31 Å, 4 B at 1.76–1.93 Å
B ×4 at 0.2651 0.7098 0.2941; neighbours 3 H at 1.18–1.33 Å, 3 B at 1.72–1.78 Å
B ×4 at 0.4000 0.8171 0.3992; neighbours 2 H at 1.18–1.31 Å, 4 B at 1.74–1.98 Å
B ×4 at 0.7096 0.8305 0.4594; neighbours 2 H at 1.18–1.32 Å, 4 B at 1.75–1.98 Å
B ×4 at 0.8204 0.7345 0.4022; neighbours 3 H at 1.18–1.33 Å, 3 B at 1.72–1.78 Å
B ×4 at 0.6529 0.7443 0.2555; neighbours 2 H at 1.18–1.31 Å, 4 B at 1.76–1.93 Å
H ×4 at 0.2293 0.9457 0.0419; neighbours 1 S at 1.34 Å
H ×4 at 0.8961 0.8702 0.1808; neighbours 1 S at 1.34 Å
H ×4 at 0.5089 0.0147 0.3773; neighbours 1 B at 1.18 Å
H ×4 at 0.8653 0.9392 0.3483; neighbours 1 B at 1.18 Å
H ×4 at 0.2479 0.6924 0.1051; neighbours 1 B at 1.18 Å
H ×4 at 0.1172 0.6544 0.2796; neighbours 1 B at 1.18 Å
H ×4 at 0.3337 0.8431 0.4584; neighbours 1 B at 1.18 Å
H ×4 at 0.8149 0.8637 0.5527; neighbours 1 B at 1.18 Å
H ×4 at 0.9924 0.6941 0.4498; neighbours 1 B at 1.18 Å
H ×4 at 0.7157 0.7141 0.1958; neighbours 1 B at 1.18 Å
H ×4 at 0.3804 0.6445 0.2650; neighbours 2 B at 1.31–1.33 Å
H ×4 at 0.4122 0.7033 0.4025; neighbours 2 B at 1.31–1.33 Å
H ×4 at 0.7300 0.7168 0.4639; neighbours 2 B at 1.32–1.33 Å
H ×4 at 0.6920 0.6581 0.3253; neighbours 2 B at 1.31–1.33 Å
S ×4 at 0.4426 0.9508 0.1014; neighbours 1 H at 1.34 Å, 1 B at 1.86 Å
S ×4 at 0.0323 0.9406 0.1714; neighbours 1 H at 1.34 Å, 1 B at 1.86 Å
Volume 125.5 Å³ per formula unit, formation energy -31 kcal/mol

### GaMo4Te4Se4
Space group R3m (No. 160), 39 atoms in the conventional cell
Cell: a = 7.537 Å, c = 18.161 Å
Ga ×3 at 0.0000 0.0000 0.9980; neighbours 4 Te at 2.53 Å
Te ×9 at 0.8506 0.1494 0.2881; neighbours 1 Ga at 2.53 Å, 3 Mo at 2.89–2.91 Å
Te ×3 at 0.0000 0.0000 0.1373; neighbours 1 Ga at 2.53 Å, 3 Mo at 2.87 Å
Mo ×9 at 0.2608 0.1304 0.5310; neighbours 3 Se at 2.48 Å, 1 Mo at 2.83 Å, 3 Te at 2.87–2.89 Å
Mo ×3 at 0.0000 0.0000 0.4069; neighbours 3 Se at 2.49 Å, 3 Mo at 2.83 Å, 3 Te at 2.91 Å
Se ×9 at 0.6442 0.8221 0.4567; neighbours 3 Mo at 2.48 Å
Se ×3 at 0.0000 0.0000 0.6304; neighbours 3 Mo at 2.48 Å
Volume 297.9 Å³ per formula unit, formation energy -164 kcal/mol

### TiH2N2OF4
Space group P1 (No. 1), 40 atoms in the conventional cell
Cell: a = 6.524 Å, b = 7.505 Å, c = 10.986 Å, α = 78.66 °, β = 78.49 °, γ = 89.13 °
Ti ×1 at 0.9749 0.4518 0.0004; neighbours 1 O at 1.84 Å, 5 F at 1.84–2.07 Å
Ti ×1 at 0.9897 0.9927 0.9771; neighbours 5 F at 1.76–2.25 Å, 1 O at 1.80 Å
Ti ×1 at 0.8486 0.9416 0.3196; neighbours 5 F at 1.74–1.98 Å, 1 N at 2.42 Å
Ti ×1 at 0.8829 0.7247 0.5989; neighbours 5 F at 1.73–2.02 Å, 1 O at 2.50 Å
H ×1 at 0.5938 0.6017 0.9128; neighbours 1 N at 1.03 Å
H ×1 at 0.3181 0.1965 0.1459; neighbours 1 N at 1.02 Å
H ×1 at 0.5412 0.3201 0.1011; neighbours 1 N at 1.03 Å
H ×1 at 0.5497 0.7986 0.9613; neighbours 1 N at 1.03 Å
H ×1 at 0.3744 0.6269 0.0192; neighbours 1 N at 1.02 Å
H ×1 at 0.3942 0.2935 0.9957; neighbours 1 N at 1.02 Å
H ×1 at 0.3975 0.7300 0.8718; neighbours 1 N at 1.01 Å
H ×1 at 0.5269 0.1195 0.0564; neighbours 1 N at 1.03 Å
N ×1 at 0.4799 0.6893 0.9412; neighbours 4 H at 1.01 Å
N ×1 at 0.4458 0.2323 0.0754; neighbours 4 H at 1.02 Å
N ×1 at 0.2872 0.9731 0.6029; neighbours 1 O at 1.15 Å
N ×1 at 0.8346 0.3486 0.4128; neighbours 1 O at 1.15 Å
N ×1 at 0.4912 0.5829 0.3529; neighbours 1 N at 1.13 Å, 1 O at 1.17 Å
N ×1 at 0.6061 0.1897 0.6918; neighbours 1 N at 1.10 Å
N ×1 at 0.5788 0.7082 0.3586; neighbours 1 N at 1.13 Å, 1 Ti at 2.42 Å
N ×1 at 0.5497 0.2019 0.7908; neighbours 1 N at 1.10 Å
O ×1 at 0.3981 0.4533 0.3490; neighbours 1 N at 1.17 Å
O ×1 at 0.9545 0.2015 0.0359; neighbours 2 Ti at 1.80–1.84 Å
O ×1 at 0.1544 0.9743 0.5474; neighbours 1 N at 1.15 Å, 1 Ti at 2.50 Å
O ×1 at 0.9731 0.3454 0.4634; neighbours 1 N at 1.15 Å
F ×1 at 0.6786 0.5705 0.6163; neighbours 1 Ti at 1.73 Å
F ×1 at 0.0657 0.0864 0.2923; neighbours 1 Ti at 1.74 Å
F ×1 at 0.1047 0.6048 0.6262; neighbours 1 Ti at 1.74 Å
F ×1 at 0.6410 0.0783 0.2841; neighbours 1 Ti at 1.75 Å
F ×1 at 0.8163 0.4787 0.8740; neighbours 1 Ti at 1.87 Å
F ×1 at 0.2501 0.9572 0.0126; neighbours 1 Ti at 1.82 Å
F ×1 at 0.1317 0.4752 0.1206; neighbours 1 Ti at 1.86 Å
F ×1 at 0.0557 0.0776 0.8124; neighbours 1 Ti at 1.76 Å
F ×1 at 0.7249 0.4821 0.1130; neighbours 1 Ti at 1.88 Å
F ×1 at 0.0016 0.7328 0.9561; neighbours 2 Ti at 2.01–2.07 Å
F ×1 at 0.2251 0.4548 0.8866; neighbours 1 Ti at 1.84 Å
F ×1 at 0.6994 0.9545 0.0031; neighbours 1 Ti at 1.88 Å
F ×1 at 0.9143 0.8457 0.1802; neighbours 2 Ti at 1.79–2.25 Å
F ×1 at 0.8083 0.8313 0.7280; neighbours 1 Ti at 1.75 Å
F ×1 at 0.7496 0.9339 0.4994; neighbours 2 Ti at 1.94–2.02 Å
F ×1 at 0.9877 0.7382 0.4131; neighbours 2 Ti at 1.98–2.00 Å
Volume 129.2 Å³ per formula unit, formation energy -426 kcal/mol

### K2NdH4N5O17
Space group Fdd2 (No. 43), 232 atoms in the conventional cell
Cell: a = 11.061 Å, b = 21.115 Å, c = 12.094 Å
K ×16 at 0.8083 0.8531 0.7685; neighbours 10 O at 2.71–3.51 Å
Nd ×8 at 0.7500 0.7500 0.2494; neighbours 12 O at 2.54–2.65 Å
H ×16 at 0.7108 0.8957 0.2904; neighbours 1 O at 0.97 Å
H ×16 at 0.8130 0.8913 0.2070; neighbours 1 O at 0.97 Å
N ×16 at 0.0120 0.7600 0.1897; neighbours 3 O at 1.22–1.27 Å
N ×16 at 0.3068 0.8243 0.9577; neighbours 3 O at 1.23–1.27 Å
N ×8 at 0.7500 0.7500 0.9957; neighbours 3 O at 1.23–1.26 Å
O ×16 at 0.9336 0.8000 0.1584; neighbours 1 N at 1.27 Å, 1 Nd at 2.54 Å
O ×16 at 0.9713 0.7111 0.2376; neighbours 1 N at 1.27 Å, 1 Nd at 2.59 Å, 2 K at 2.81–3.51 Å
O ×16 at 0.6196 0.7681 0.6744; neighbours 1 N at 1.22 Å, 2 K at 2.91–2.98 Å
O ×16 at 0.3908 0.8086 0.8938; neighbours 1 N at 1.25 Å, 1 Nd at 2.65 Å, 1 K at 3.03 Å
O ×16 at 0.7001 0.8105 0.4279; neighbours 1 N at 1.27 Å, 1 Nd at 2.57 Å
O ×16 at 0.3265 0.8521 0.0449; neighbours 1 N at 1.23 Å, 2 K at 2.71–2.75 Å
O ×16 at 0.7922 0.7043 0.0501; neighbours 1 N at 1.26 Å, 1 Nd at 2.64 Å, 1 K at 2.73 Å
O ×8 at 0.7500 0.7500 0.8940; neighbours 1 N at 1.23 Å, 2 K at 2.73 Å
O ×16 at 0.7354 0.8723 0.2251; neighbours 2 H at 0.97 Å, 1 Nd at 2.60 Å, 1 K at 3.22 Å
Volume 353.1 Å³ per formula unit, formation energy -715 kcal/mol